Crystal structures (computed, from a machine-learned potential, ±0.03 eV per atom)

### Na2Hf4Zr4Si5S7O48
Space group P1 (No. 1), 210 atoms in the conventional cell
Cell: a = 8.879 Å, b = 15.372 Å, c = 22.857 Å, α = 89.99 °, β = 89.94 °, γ = 89.93 °
Na: neighbours 5 to 6 O at 2.25–2.96 Å
Hf: neighbours 6 O at 1.87–2.29 Å
Zr: neighbours 6 O at 1.87–2.34 Å
Si: neighbours 4 O at 1.58–1.66 Å
S: neighbours 4 O at 1.44–1.50 Å
O: neighbours 0 to 1 Si at 1.58–1.66 Å, 0 to 1 Zr at 1.87–2.34 Å, 0 to 1 S at 1.44–1.50 Å, 0 to 1 Hf at 1.87–2.29 Å, 0 to 1 Na at 2.25–2.96 Å
Volume 1039.9 Å³ per formula unit, formation energy -187.71 eV per formula unit

### Na2Zn5Hf3S12O48
Space group P1 (No. 1), 210 atoms in the conventional cell
Cell: a = 8.623 Å, b = 14.942 Å, c = 22.106 Å, α = 90.00 °, β = 90.06 °, γ = 90.04 °
Na: neighbours 6 O at 2.30–2.71 Å
Hf: neighbours 6 O at 1.99–2.11 Å
Zn: neighbours 6 O at 1.98–2.18 Å
S: neighbours 4 O at 1.43–1.52 Å
O: neighbours 1 S at 1.43–1.52 Å, 0 to 1 Zn at 1.98–2.18 Å, 0 to 1 Hf at 1.99–2.11 Å, 0 to 1 Na at 2.30–2.71 Å
Volume 949.4 Å³ per formula unit, formation energy -137.84 eV per formula unit

### NaSrHfSbO6
Space group F-43m (No. 216), 40 atoms in the conventional cell
Cell: a = 8.000 Å
Na ×4; neighbours 12 O at 2.83 Å
Sr ×4; neighbours 12 O at 2.83 Å
Hf ×4; neighbours 6 O at 2.05 Å
Sb ×4; neighbours 6 O at 1.95 Å
O ×24; neighbours 1 Sb at 1.95 Å, 1 Hf at 2.05 Å, 2 Sr at 2.83 Å, 2 Na at 2.83 Å
Volume 128.0 Å³ per formula unit, formation energy -27.99 eV per formula unit

### NaScHfO4
Space group Pmc2_1 (No. 26), 28 atoms in the conventional cell
Cell: a = 3.164 Å, b = 11.192 Å, c = 9.478 Å
Na ×2; neighbours 8 O at 2.47–2.77 Å
Na ×2; neighbours 8 O at 2.47–2.76 Å
Hf ×2; neighbours 6 O at 2.06–2.11 Å
Hf ×2; neighbours 6 O at 2.07–2.11 Å
Sc ×2; neighbours 6 O at 2.11–2.13 Å
Sc ×2; neighbours 6 O at 2.09–2.15 Å
O ×2; neighbours 2 Hf at 2.10 Å, 1 Sc at 2.12 Å, 2 Na at 2.76 Å
O ×2; neighbours 1 Hf at 2.07 Å, 2 Sc at 2.12 Å, 2 Na at 2.77 Å
O ×2; neighbours 2 Hf at 2.11 Å, 1 Sc at 2.15 Å, 2 Na at 2.47 Å
O ×2; neighbours 1 Hf at 2.09 Å, 2 Sc at 2.13 Å, 2 Na at 2.47 Å
O ×2; neighbours 2 Hf at 2.11 Å, 1 Sc at 2.12 Å, 2 Na at 2.48 Å
O ×2; neighbours 1 Hf at 2.06 Å, 2 Sc at 2.13 Å, 2 Na at 2.48 Å
O ×2; neighbours 2 Hf at 2.07 Å, 1 Sc at 2.11 Å, 2 Na at 2.65–2.73 Å
O ×2; neighbours 1 Hf at 2.07 Å, 2 Sc at 2.09 Å, 2 Na at 2.58–2.74 Å
Volume 83.9 Å³ per formula unit, formation energy -24.45 eV per formula unit

### Na4HfSnSi3O12
Space group P3 (No. 143), 126 atoms in the conventional cell
Cell: a = 9.090 Å, c = 21.814 Å
Na ×3; neighbours 7 O at 2.48–3.03 Å
Na ×3; neighbours 7 O at 2.45–2.99 Å
Na ×3; neighbours 8 O at 2.49–3.03 Å
Na ×3; neighbours 7 O at 2.47–3.03 Å
Na ×3; neighbours 6 O at 2.50–2.62 Å
Na ×3; neighbours 7 O at 2.48–3.01 Å
Na ×1; neighbours 6 O at 2.40–2.42 Å
Na ×1; neighbours 6 O at 2.42 Å
Na ×1; neighbours 6 O at 2.44 Å
Na ×1; neighbours 6 O at 2.42–2.45 Å
Na ×1; neighbours 6 O at 2.43–2.45 Å
Na ×1; neighbours 6 O at 2.42 Å
Hf ×1; neighbours 6 O at 2.02–2.10 Å
Hf ×1; neighbours 6 O at 2.02–2.10 Å
Hf ×1; neighbours 6 O at 2.02–2.11 Å
Hf ×1; neighbours 6 O at 2.02–2.11 Å
Hf ×1; neighbours 6 O at 2.02–2.10 Å
Hf ×1; neighbours 6 O at 2.02–2.11 Å
Si ×3; neighbours 4 O at 1.62 Å
Si ×3; neighbours 4 O at 1.62 Å
Si ×3; neighbours 4 O at 1.62 Å
Si ×3; neighbours 4 O at 1.62 Å
Si ×3; neighbours 4 O at 1.62 Å
Si ×3; neighbours 4 O at 1.62 Å
Sn ×1; neighbours 6 O at 2.00–2.07 Å
Sn ×1; neighbours 6 O at 2.00–2.06 Å
Sn ×1; neighbours 6 O at 2.00–2.06 Å
Sn ×1; neighbours 6 O at 2.01–2.06 Å
Sn ×1; neighbours 6 O at 2.00–2.06 Å
Sn ×1; neighbours 6 O at 2.01–2.06 Å
O ×3; neighbours 1 Si at 1.62 Å, 1 Sn at 2.00 Å, 1 Na at 2.56 Å
O ×3; neighbours 1 Si at 1.62 Å, 1 Hf at 2.02 Å, 1 Na at 2.62 Å
O ×3; neighbours 1 Si at 1.62 Å, 1 Sn at 2.00 Å, 2 Na at 2.53–2.99 Å
O ×3; neighbours 1 Si at 1.62 Å, 1 Sn at 2.00 Å, 2 Na at 2.55–3.03 Å
O ×3; neighbours 1 Si at 1.62 Å, 1 Sn at 2.01 Å, 2 Na at 2.52–2.99 Å
O ×3; neighbours 1 Si at 1.62 Å, 1 Hf at 2.02 Å, 2 Na at 2.58–3.03 Å
O ×3; neighbours 1 Si at 1.62 Å, 1 Hf at 2.02 Å, 1 Na at 2.61 Å
O ×3; neighbours 1 Si at 1.62 Å, 1 Sn at 2.00 Å, 2 Na at 2.54–3.03 Å
O ×3; neighbours 1 Si at 1.62 Å, 1 Hf at 2.02 Å, 1 Na at 2.64 Å
O ×3; neighbours 1 Si at 1.62 Å, 1 Sn at 2.01 Å, 2 Na at 2.53–3.01 Å
O ×3; neighbours 1 Si at 1.62 Å, 1 Hf at 2.02 Å, 1 Na at 2.59 Å
O ×3; neighbours 1 Si at 1.62 Å, 1 Hf at 2.02 Å, 1 Na at 2.64 Å
O ×3; neighbours 1 Si at 1.63 Å, 1 Sn at 2.07 Å, 3 Na at 2.40–2.52 Å
O ×3; neighbours 1 Si at 1.62 Å, 1 Hf at 2.10 Å, 3 Na at 2.44–2.51 Å
O ×3; neighbours 1 Si at 1.63 Å, 1 Sn at 2.06 Å, 3 Na at 2.42–2.51 Å
O ×3; neighbours 1 Si at 1.62 Å, 1 Sn at 2.06 Å, 3 Na at 2.42–2.55 Å
O ×3; neighbours 1 Si at 1.63 Å, 1 Sn at 2.06 Å, 3 Na at 2.44–2.58 Å
O ×3; neighbours 1 Si at 1.62 Å, 1 Hf at 2.10 Å, 3 Na at 2.45–2.53 Å
O ×3; neighbours 1 Si at 1.62 Å, 1 Hf at 2.11 Å, 3 Na at 2.44–2.51 Å
O ×3; neighbours 1 Si at 1.63 Å, 1 Sn at 2.06 Å, 3 Na at 2.42–2.53 Å
O ×3; neighbours 1 Si at 1.62 Å, 1 Hf at 2.11 Å, 3 Na at 2.43–2.55 Å
O ×3; neighbours 1 Si at 1.63 Å, 1 Sn at 2.06 Å, 3 Na at 2.42–2.50 Å
O ×3; neighbours 1 Si at 1.62 Å, 1 Hf at 2.10 Å, 3 Na at 2.45–2.50 Å
O ×3; neighbours 1 Si at 1.62 Å, 1 Hf at 2.11 Å, 3 Na at 2.43–2.55 Å
Volume 260.2 Å³ per formula unit, formation energy -59.72 eV per formula unit

### Na4HfZrSi3O12
Space group P3 (No. 143), 126 atoms in the conventional cell
Cell: a = 9.174 Å, c = 21.906 Å
Na ×3; neighbours 6 O at 2.52–2.61 Å
Na ×3; neighbours 6 O at 2.52–2.61 Å
Na ×3; neighbours 6 O at 2.52–2.60 Å
Na ×3; neighbours 6 O at 2.52–2.61 Å
Na ×3; neighbours 6 O at 2.52–2.60 Å
Na ×3; neighbours 6 O at 2.52–2.60 Å
Na ×1; neighbours 6 O at 2.44 Å
Na ×1; neighbours 6 O at 2.44 Å
Na ×1; neighbours 6 O at 2.43 Å
Na ×1; neighbours 6 O at 2.44 Å
Na ×1; neighbours 6 O at 2.44 Å
Na ×1; neighbours 6 O at 2.44 Å
Hf ×1; neighbours 6 O at 2.02–2.11 Å
Hf ×1; neighbours 6 O at 2.02–2.11 Å
Hf ×1; neighbours 6 O at 2.02–2.11 Å
Hf ×1; neighbours 6 O at 2.02–2.11 Å
Hf ×1; neighbours 6 O at 2.02–2.11 Å
Hf ×1; neighbours 6 O at 2.02–2.11 Å
Zr ×1; neighbours 6 O at 2.03–2.12 Å
Zr ×1; neighbours 6 O at 2.03–2.12 Å
Zr ×1; neighbours 6 O at 2.03–2.13 Å
Zr ×1; neighbours 6 O at 2.03–2.13 Å
Zr ×1; neighbours 6 O at 2.03–2.13 Å
Zr ×1; neighbours 6 O at 2.03–2.12 Å
Si ×3; neighbours 4 O at 1.62 Å
Si ×3; neighbours 4 O at 1.62 Å
Si ×3; neighbours 4 O at 1.62 Å
Si ×3; neighbours 4 O at 1.62 Å
Si ×3; neighbours 4 O at 1.62 Å
Si ×3; neighbours 4 O at 1.62 Å
O ×3; neighbours 1 Si at 1.62 Å, 1 Zr at 2.03 Å, 1 Na at 2.60 Å
O ×3; neighbours 1 Si at 1.62 Å, 1 Hf at 2.02 Å, 1 Na at 2.60 Å
O ×3; neighbours 1 Si at 1.62 Å, 1 Zr at 2.03 Å, 1 Na at 2.60 Å
O ×3; neighbours 1 Si at 1.62 Å, 1 Zr at 2.03 Å, 1 Na at 2.61 Å
O ×3; neighbours 1 Si at 1.62 Å, 1 Zr at 2.03 Å, 1 Na at 2.61 Å
O ×3; neighbours 1 Si at 1.62 Å, 1 Hf at 2.02 Å, 1 Na at 2.60 Å
O ×3; neighbours 1 Si at 1.62 Å, 1 Hf at 2.02 Å, 1 Na at 2.60 Å
O ×3; neighbours 1 Si at 1.62 Å, 1 Zr at 2.03 Å, 1 Na at 2.60 Å
O ×3; neighbours 1 Si at 1.62 Å, 1 Hf at 2.02 Å, 1 Na at 2.59 Å
O ×3; neighbours 1 Si at 1.62 Å, 1 Zr at 2.03 Å, 1 Na at 2.60 Å
O ×3; neighbours 1 Si at 1.62 Å, 1 Hf at 2.02 Å, 1 Na at 2.61 Å
O ×3; neighbours 1 Si at 1.62 Å, 1 Hf at 2.02 Å, 1 Na at 2.59 Å
O ×3; neighbours 1 Si at 1.62 Å, 1 Zr at 2.12 Å, 3 Na at 2.44–2.53 Å
O ×3; neighbours 1 Si at 1.62 Å, 1 Hf at 2.11 Å, 3 Na at 2.44–2.54 Å
O ×3; neighbours 1 Si at 1.62 Å, 1 Zr at 2.12 Å, 3 Na at 2.44–2.53 Å
O ×3; neighbours 1 Si at 1.62 Å, 1 Zr at 2.13 Å, 3 Na at 2.44–2.53 Å
O ×3; neighbours 1 Si at 1.62 Å, 1 Zr at 2.13 Å, 3 Na at 2.43–2.54 Å
O ×3; neighbours 1 Si at 1.62 Å, 1 Hf at 2.11 Å, 3 Na at 2.44–2.54 Å
O ×3; neighbours 1 Si at 1.62 Å, 1 Hf at 2.11 Å, 3 Na at 2.44–2.54 Å
O ×3; neighbours 1 Si at 1.62 Å, 1 Zr at 2.13 Å, 3 Na at 2.44–2.54 Å
O ×3; neighbours 1 Si at 1.62 Å, 1 Hf at 2.11 Å, 3 Na at 2.44–2.53 Å
O ×3; neighbours 1 Si at 1.62 Å, 1 Zr at 2.12 Å, 3 Na at 2.44–2.54 Å
O ×3; neighbours 1 Si at 1.62 Å, 1 Hf at 2.11 Å, 3 Na at 2.44–2.54 Å
O ×3; neighbours 1 Si at 1.62 Å, 1 Hf at 2.11 Å, 3 Na at 2.44–2.53 Å
Volume 266.1 Å³ per formula unit, formation energy -65.20 eV per formula unit

### NaSmHf4O12
Space group Amm2 (No. 38), 36 atoms in the conventional cell
Cell: a = 8.289 Å, b = 8.259 Å, c = 7.586 Å
Na ×2; neighbours 6 O at 2.27–2.68 Å
Sm ×2; neighbours 10 O at 2.35–3.06 Å
Hf ×8; neighbours 6 O at 1.97–2.32 Å
O ×8; neighbours 2 Hf at 2.03–2.06 Å, 1 Sm at 2.35 Å
O ×4; neighbours 2 Hf at 2.32 Å, 1 Sm at 2.45 Å, 1 Na at 2.68 Å
O ×4; neighbours 2 Hf at 1.97 Å, 1 Na at 2.34 Å
O ×4; neighbours 2 Hf at 1.98 Å, 1 Na at 2.27 Å
O ×4; neighbours 2 Hf at 2.23 Å, 2 Sm at 2.64–3.06 Å
Volume 259.7 Å³ per formula unit, formation energy -52.49 eV per formula unit

### NaSmHf2O6
Space group Cm (No. 8), 20 atoms in the conventional cell
Cell: a = 8.011 Å, b = 7.950 Å, c = 5.649 Å, β = 134.28 °
Na ×2; neighbours 7 O at 2.38–3.05 Å
Sm ×2; neighbours 7 O at 2.29–3.29 Å
Hf ×4; neighbours 6 O at 2.05–2.11 Å
O ×4; neighbours 2 Hf at 2.07 Å, 1 Sm at 2.35 Å, 1 Na at 2.59 Å
O ×4; neighbours 2 Hf at 2.05–2.10 Å, 1 Sm at 2.39 Å, 1 Na at 2.53 Å
O ×2; neighbours 2 Hf at 2.06 Å, 1 Na at 2.38 Å, 2 Sm at 2.60–3.29 Å
O ×2; neighbours 2 Hf at 2.11 Å, 1 Sm at 2.29 Å, 2 Na at 2.88–3.05 Å
Volume 128.8 Å³ per formula unit, formation energy -35.48 eV per formula unit

---

NaSrHfWO6
Space group F-43m (No. 216), 40 atoms in the conventional cell
Cell: a = 7.991 Å
Na ×4 at 0.0000 0.0000 0.0000; neighbours 12 O at 2.83 Å
Sr ×4 at 0.5000 0.5000 0.5000; neighbours 12 O at 2.83 Å
Hf ×4 at 0.2500 0.7500 0.2500; neighbours 6 O at 2.05 Å
W ×4 at 0.2500 0.7500 0.7500; neighbours 6 O at 1.94 Å
O ×24 at 0.2500 0.7500 0.5070; neighbours 1 W at 1.94 Å, 1 Hf at 2.05 Å, 2 Na at 2.83 Å, 2 Sr at 2.83 Å
Volume 127.6 Å³ per formula unit, formation energy -29.25 eV per formula unit
Same arrangement of atoms: CaNdEuSbO6, PrEuFeZrO6, CaPrMnSbO6, BaSrCeBiO6

HfNbO4
Space group C2/c (No. 15), 24 atoms in the conventional cell
Cell: a = 6.906 Å, b = 10.364 Å, c = 5.044 Å, β = 132.93 °
Hf ×4 at 0.0000 0.6185 0.2500; neighbours 8 O at 2.11–2.34 Å
Nb ×4 at 0.5000 0.6444 0.2500; neighbours 6 O at 1.97–2.28 Å
O ×8 at 0.7353 0.7211 0.7445; neighbours 2 Nb at 1.99–2.28 Å, 2 Hf at 2.15–2.34 Å
O ×8 at 0.7267 0.9660 0.6550; neighbours 1 Nb at 1.97 Å, 2 Hf at 2.11–2.18 Å
Volume 66.1 Å³ per formula unit, formation energy -19.30 eV per formula unit

HfNbP3O12
Space group R3c (No. 161), 102 atoms in the conventional cell
Cell: a = 8.751 Å, c = 22.331 Å
Hf ×6 at 0.3333 0.6667 0.0267; neighbours 6 O at 2.03 Å
Nb ×6 at 0.3333 0.6667 0.3086; neighbours 6 O at 1.93–1.99 Å
P ×18 at 0.2765 0.9905 0.2500; neighbours 4 O at 1.50–1.55 Å
O ×18 at 0.1960 0.0207 0.3048; neighbours 1 P at 1.50 Å, 1 Hf at 2.04 Å
O ×18 at 0.4668 0.2928 0.0280; neighbours 1 P at 1.54 Å, 1 Nb at 1.99 Å
O ×18 at 0.3503 0.4772 0.0739; neighbours 1 P at 1.51 Å, 1 Hf at 2.03 Å
O ×18 at 0.2883 0.8212 0.2593; neighbours 1 P at 1.55 Å, 1 Nb at 1.93 Å
Volume 246.8 Å³ per formula unit, formation energy -48.92 eV per formula unit
Same arrangement of atoms: HfTaP3O12, TiNbP3O12, NbGeP3O12, ZrNbP3O12